## Crystal structures (calculated, machine-learned potential, ±0.05 eV/atom)

### La2Si2O7
Space group P2_1/c (No. 14), 132 atoms in the conventional cell
Cell: a = 7.306 Å, b = 23.330 Å, c = 10.086 Å, β = 90.33 °
La ×4 at 0.5915 0.3176 0.7334
La ×4 at 0.0944 0.1838 0.2628
La ×4 at 0.3451 0.1604 0.6386
La ×4 at 0.8540 0.0751 0.4952
La ×4 at 0.1745 0.6653 0.6384
La ×4 at 0.3625 0.0763 0.9929
Si ×4 at 0.6516 0.5794 0.1272
Si ×4 at 0.6861 0.7239 0.5589
Si ×4 at 0.9154 0.9665 0.2344
Si ×4 at 0.3387 0.5358 0.7401
Si ×4 at 0.8140 0.2794 0.0635
Si ×4 at 0.8582 0.4180 0.6160
O ×4 at 0.2970 0.2238 0.1030
O ×4 at 0.6300 0.7102 0.0974
O ×4 at 0.9235 0.5085 0.8801
O ×4 at 0.1285 0.2142 0.8524
O ×4 at 0.1538 0.9882 0.8789
O ×4 at 0.5371 0.6765 0.6027
O ×4 at 0.1283 0.7867 0.9041
O ×4 at 0.7968 0.2820 0.9017
O ×4 at 0.3265 0.4914 0.8666
O ×4 at 0.8252 0.6066 0.0499
O ×4 at 0.6777 0.1080 0.0439
O ×4 at 0.9483 0.3301 0.1162
O ×4 at 0.1255 0.9482 0.1966
O ×4 at 0.6015 0.0981 0.7121
O ×4 at 0.1472 0.6088 0.2338
O ×4 at 0.3696 0.7153 0.8454
O ×4 at 0.5541 0.4929 0.3771
O ×4 at 0.6573 0.6086 0.2749
O ×4 at 0.4640 0.8998 0.5587
O ×4 at 0.7924 0.9105 0.2191
O ×4 at 0.9626 0.6055 0.4574
Volume 143.3 Å³ per formula unit, formation energy -3.593 eV/atom

---

### Ni2U3O9F16
Space group P-1 (No. 2), 60 atoms in the conventional cell
Cell: a = 8.903 Å, b = 9.102 Å, c = 15.776 Å, α = 92.54 °, β = 97.07 °, γ = 115.35 °
U ×2 at 0.0288 0.4287 0.7919
U ×2 at 0.6613 0.6278 0.7649
U ×2 at 0.5979 0.0623 0.6878
Ni ×2 at 0.5515 0.2584 0.9775
Ni ×2 at 0.2889 0.5575 0.5190
O ×2 at 0.6547 0.1503 0.9952
O ×2 at 0.6465 0.4550 0.0026
O ×2 at 0.3544 0.1696 0.9354
O ×2 at 0.1544 0.6293 0.4908
O ×2 at 0.2243 0.3690 0.5394
O ×2 at 0.4885 0.6748 0.5253
O ×2 at 0.9709 0.9190 0.8408
O ×2 at 0.9961 0.1268 0.2888
O ×2 at 0.0650 0.9584 0.7834
F ×2 at 0.8840 0.1605 0.7565
F ×2 at 0.8978 0.6040 0.7998
F ×2 at 0.4409 0.1584 0.6459
F ×2 at 0.7591 0.3298 0.7086
F ×2 at 0.2095 0.6538 0.8368
F ×2 at 0.2022 0.3451 0.8201
F ×2 at 0.6529 0.7168 0.8815
F ×2 at 0.6069 0.1536 0.3433
F ×2 at 0.5797 0.4219 0.2747
F ×2 at 0.3109 0.1368 0.2799
F ×2 at 0.9508 0.3825 0.9051
F ×2 at 0.5702 0.4042 0.8062
F ×2 at 0.5488 0.0675 0.8077
F ×2 at 0.9191 0.5291 0.3261
F ×2 at 0.3258 0.4404 0.3551
F ×2 at 0.3334 0.9444 0.4270
Volume 569.9 Å³ per formula unit, formation energy -2.017 eV/atom

---

### Ti2TcRe
Space group Fm-3m (No. 225), 16 atoms in the conventional cell
Cell: a = 6.194 Å
Ti ×8 at 0.7500 0.7500 0.7500
Re ×4 at 0.5000 0.5000 0.5000
Tc ×4 at 0.0000 0.0000 0.0000
Volume 59.4 Å³ per formula unit, formation energy -0.374 eV/atom
Same arrangement of atoms: Nd2IrAg, TaNb2W, Ho2RuAg, LiPd2Sn


## Crystal structures (±1.2 kcal/mol per atom)

### Li7CoMn4O12
Space group P1 (No. 1), 24 atoms in the conventional cell
Cell: a = 5.000 Å, b = 5.813 Å, c = 7.509 Å, α = 79.81 °, β = 71.34 °, γ = 89.92 °
Li ×1 at 0.5088 0.7477 0.9955
Li ×1 at 0.4921 0.4189 0.3340
Li ×1 at 0.5057 0.2518 0.9964
Li ×1 at 0.4771 0.9044 0.3489
Li ×1 at 0.5162 0.0760 0.6665
Li ×1 at 0.4945 0.5973 0.6646
Li ×1 at 0.9996 0.8342 0.6660
Mn ×1 at 0.0005 0.9972 0.9990
Mn ×1 at 0.0086 0.3386 0.6633
Mn ×1 at 0.0010 0.5048 0.9968
Mn ×1 at 0.9952 0.1618 0.3381
Co ×1 at 0.9939 0.6689 0.3409
O ×1 at 0.7851 0.0606 0.8315
O ×1 at 0.7579 0.6845 0.1552
O ×1 at 0.7812 0.5270 0.8313
O ×1 at 0.7848 0.2165 0.1575
O ×1 at 0.7731 0.3541 0.5059
O ×1 at 0.7609 0.9003 0.4823
O ×1 at 0.2163 0.4415 0.1673
O ×1 at 0.2237 0.1405 0.4956
O ×1 at 0.2271 0.9777 0.1686
O ×1 at 0.2337 0.6033 0.5092
O ×1 at 0.2285 0.7786 0.8582
O ×1 at 0.2346 0.3137 0.8273
Volume 203.2 Å³ per formula unit, formation energy -1163 kcal/mol

### Tl3BO3
Space group P6_3/m (No. 176), 14 atoms in the conventional cell
Cell: a = 9.182 Å, c = 3.687 Å
Tl ×6 at 0.7036 0.6478 0.7500
B ×2 at 0.3333 0.6667 0.7500
O ×6 at 0.4306 0.8404 0.7500
Volume 134.6 Å³ per formula unit, formation energy -226 kcal/mol

### Mg14CuGa
Space group P-6m2 (No. 187), 16 atoms in the conventional cell
Cell: a = 6.228 Å, c = 10.044 Å
Mg ×3 at 0.9973 0.4986 0.0000
Mg ×3 at 0.0002 0.5001 0.5000
Mg ×6 at 0.1626 0.8374 0.2446
Mg ×2 at 0.6667 0.3333 0.2511
Ga ×1 at 0.0000 0.0000 0.5000
Cu ×1 at 0.0000 0.0000 0.0000
Volume 337.4 Å³ per formula unit, formation energy 2 kcal/mol
Same arrangement of atoms: RbMg14Hf, CaMg14Co, Mg14VCu, Mg14NiCu

### Mg3Mn2Si4O14
Space group C2/c (No. 15), 92 atoms in the conventional cell
Cell: a = 16.786 Å, b = 7.520 Å, c = 9.795 Å, β = 124.29 °
Mg ×8 at 0.6684 0.4059 0.3880
Mg ×4 at 0.5000 0.8909 0.7500
Mn ×4 at 0.5000 0.2897 0.7500
Mn ×4 at 0.5000 0.5000 0.5000
Si ×8 at 0.3156 0.2336 0.7957
Si ×8 at 0.8816 0.6334 0.3957
O ×8 at 0.5709 0.2586 0.1769
O ×8 at 0.4281 0.5403 0.0868
O ×8 at 0.5461 0.9098 0.4103
O ×8 at 0.6101 0.6191 0.1922
O ×8 at 0.2859 0.7842 0.8748
O ×8 at 0.6523 0.9616 0.2272
O ×8 at 0.1994 0.7188 0.5574
Volume 255.4 Å³ per formula unit, formation energy -1533 kcal/mol

### Li7Mn5O12
Space group P-1 (No. 2), 24 atoms in the conventional cell
Cell: a = 2.913 Å, b = 4.994 Å, c = 14.218 Å, α = 87.97 °, β = 86.81 °, γ = 88.58 °
Li ×1 at 0.0000 0.0000 0.0000
Li ×1 at 0.5000 0.5000 0.5000
Li ×1 at 0.5000 0.5000 0.0000
Li ×2 at 0.4639 0.8228 0.1607
Li ×2 at 0.9837 0.6682 0.3332
Mn ×1 at 0.0000 0.0000 0.5000
Mn ×2 at 0.0346 0.6629 0.8414
Mn ×2 at 0.4665 0.1581 0.3297
O ×2 at 0.5122 0.8167 0.9083
O ×2 at 0.9789 0.6404 0.0902
O ×2 at 0.4447 0.4643 0.2415
O ×2 at 0.0127 0.3128 0.4163
O ×2 at 0.5433 0.1546 0.5853
O ×2 at 0.0682 0.9859 0.7515
Volume 206.3 Å³ per formula unit, formation energy -1195 kcal/mol

### Li4TiO4
Space group Cmcm (No. 63), 36 atoms in the conventional cell
Cell: a = 7.869 Å, b = 7.345 Å, c = 6.103 Å
Li ×8 at 0.1592 0.5000 0.5000
Li ×8 at 0.3545 0.7317 0.7500
Ti ×4 at 0.5000 0.3412 0.7500
O ×8 at 0.3018 0.4692 0.7500
O ×8 at 0.5000 0.2030 0.5018
Volume 88.2 Å³ per formula unit, formation energy -543 kcal/mol

### Na2CoSiCO7
Space group P2_1/m (No. 11), 24 atoms in the conventional cell
Cell: a = 5.048 Å, b = 6.225 Å, c = 8.854 Å, β = 92.14 °
Na ×4 at 0.7447 0.9815 0.2541
Co ×2 at 0.2962 0.2500 0.1588
Si ×2 at 0.2086 0.7500 0.0691
C ×2 at 0.2216 0.2500 0.4190
O ×2 at 0.8195 0.7500 0.4454
O ×2 at 0.4533 0.2500 0.3593
O ×2 at 0.0350 0.2500 0.3120
O ×4 at 0.2888 0.9549 0.1767
O ×2 at 0.6333 0.2500 0.0859
O ×2 at 0.8885 0.7500 0.0338
Volume 139.0 Å³ per formula unit, formation energy -529 kcal/mol

### K3FeC6N6
Space group P2_1/c (No. 14), 32 atoms in the conventional cell
Cell: a = 6.987 Å, b = 10.348 Å, c = 8.257 Å, β = 106.76 °
K ×4 at 0.5031 0.2659 0.1214
K ×2 at 0.0000 0.0000 0.5000
Fe ×2 at 0.0000 0.0000 0.0000
C ×4 at 0.1217 0.8312 0.0348
C ×4 at 0.1905 0.0525 0.2096
C ×4 at 0.1897 0.0573 0.8848
N ×4 at 0.2014 0.7309 0.0572
N ×4 at 0.3019 0.0838 0.3382
N ×4 at 0.3018 0.0919 0.8128
Volume 285.8 Å³ per formula unit, formation energy -61 kcal/mol